## Ternary nitrides from CeN and nitrides of the lanthanides (calculated, ±0.14 eV)

- La: reaction LaN + CeN ⟶ LaCeN2, reaction energy per formula unit formed -0.04 eV, change in volume -2.6 %
- Nd: reaction NdN + CeN ⟶ CeNdN2, reaction energy per formula unit formed -0.01 eV, change in volume -1.0 %
- Gd: reaction GdN + CeN ⟶ CeGdN2, reaction energy per formula unit formed 0.06 eV, change in volume 0.0 %